# Crystal structure (computed, from a machine-learned potential, ±0.7 kcal/mol per atom)

### Co3Al5O12
Space group Cm (No. 8), 80 atoms in the conventional cell
Cell: a = 9.794 Å, b = 5.685 Å, c = 13.866 Å, β = 90.07 °
Al ×4 at 0.4150 0.2488 0.7937
Al ×2 at 0.1672 0.0000 0.7937
Al ×4 at 0.5840 0.7499 0.4586
Al ×2 at 0.9942 0.0000 0.6226
Al ×4 at 0.7500 0.2463 0.1207
Al ×2 at 0.6732 0.0000 0.2940
Al ×2 at 0.5033 0.0000 0.1208
Co ×2 at 0.9998 0.0000 0.9962
Co ×2 at 0.6614 0.0000 0.6627
Co ×2 at 0.3336 0.0000 0.9529
Co ×2 at 0.3412 0.0000 0.5773
Co ×2 at 0.3267 0.0000 0.3360
Co ×2 at 0.0056 0.0000 0.2569
O ×4 at 0.2600 0.2173 0.8692
O ×2 at 0.3328 0.0000 0.7153
O ×2 at 0.4783 0.0000 0.8690
O ×4 at 0.5758 0.7253 0.7127
O ×4 at 0.4346 0.7406 0.5444
O ×2 at 0.8472 0.0000 0.7109
O ×2 at 0.0089 0.0000 0.3849
O ×2 at 0.1510 0.0000 0.5377
O ×2 at 0.9985 0.0000 0.8576
O ×4 at 0.5900 0.2275 0.2057
O ×4 at 0.7336 0.2419 0.3723
O ×2 at 0.5167 0.0000 0.3795
O ×2 at 0.6684 0.0000 0.0618
O ×2 at 0.6584 0.0000 0.5341
O ×2 at 0.8214 0.0000 0.2073
O ×4 at 0.4089 0.2236 0.0468
O ×2 at 0.1843 0.0000 0.0470
O ×2 at 0.3339 0.0000 0.1966
Volume 193.0 Å³ per formula unit, formation energy -1162 kcal/mol